Relaxed crystal structures (computed, machine-learned potential, ±0.03 eV per atom)

MgMn2S4
Space group I4_1/amd (No. 141), 28 atoms in the conventional cell
Cell: a = 6.878 Å, c = 11.476 Å
Mg ×4; neighbours 4 S at 2.43 Å
Mn ×8; neighbours 6 S at 2.36–2.71 Å
S ×16; neighbours 3 Mn at 2.36–2.71 Å, 1 Mg at 2.43 Å
Volume 135.7 Å³ per formula unit, formation energy −7.33 eV per formula unit
Same arrangement of atoms: CaV2S4, CdNi2O4, CaMn2O4, MgMn2O4

---

MgMn2S4
Space group Imma (No. 74), 28 atoms in the conventional cell
Cell: a = 7.056 Å, b = 7.333 Å, c = 10.155 Å
Mg ×4; neighbours 6 S at 2.54 Å
Mn ×4; neighbours 6 S at 2.38 Å
Mn ×4; neighbours 6 S at 2.55 Å
S ×8; neighbours 3 Mn at 2.39–2.55 Å, 1 Mg at 2.54 Å
S ×8; neighbours 3 Mn at 2.38–2.55 Å, 2 Mg at 2.54 Å
Volume 131.4 Å³ per formula unit, formation energy −7.47 eV per formula unit